## Lowest-energy products of mixtures of solids, 0 K (calculated, from a machine-learned potential)

CoF2 + 2 Na = Co + 2 NaF   -4.97 ± 0.1 eV
GeI2 + InI3: no products of lower energy found
ZrO2 + Sn: no products of lower energy found
RuF3 + CF4: no products of lower energy found
TlI3 + AsI3: no products of lower energy found
AsCl3 + 3 K = As + 3 KCl   -10.21 ± 0.14 eV

---

## Polymorphs of Li4CoO3F (±1.4 kcal/mol)

a) Cmc2_1, 90.9 Å³ per formula unit, energy above the lowest 0.0 kcal/mol; a = 7.739 Å, b = 7.183 Å, c = 6.539 Å
   Li: 1 F at 1.89 Å, 3 O at 1.93–2.00 Å
   Co: 3 O at 1.78 Å
   O: 1 Co at 1.78 Å, 4 Li at 1.93–2.00 Å
   F: 4 Li at 1.89 Å

b) P1, 89.4 Å³ per formula unit, energy above the lowest 6.1 kcal/mol; a = 5.160 Å, b = 5.330 Å, c = 7.613 Å, α = 70.1 °, β = 84.0 °, γ = 65.4 °
   Li: 2 to 4 O at 1.92–2.41 Å, 0 to 2 F at 1.89–2.24 Å
   Co: 3 O at 1.76–1.90 Å, 1 F at 2.02 Å
   O: 1 Co at 1.76–1.90 Å, 3 to 5 Li at 1.92–2.41 Å
   F: 3 to 4 Li at 1.89–2.24 Å, 1 Co at 2.02 Å

---

## Polymorphs of Li5CoOF5 (±7 meV/atom)

a) P3m1, 124.5 Å³ per formula unit, energy above the lowest 30 meV/atom
   Li: 3 to 4 F at 1.84–1.89 Å, 0 to 1 O at 1.95 Å
   Co: 3 O at 1.89 Å, 1 F at 2.12 Å
   O: 3 Co at 1.89 Å, 1 Li at 1.95 Å
   F: 3 to 4 Li at 1.84–1.89 Å, 0 to 1 Co at 2.12 Å

b) P4/mmm, 99.7 Å³ per formula unit, energy above the lowest 0 meV/atom
   Li: 5 to 6 F at 1.95–2.02 Å, 0 to 1 O at 2.14 Å
   Co: 4 O at 2.02 Å, 2 F at 2.19 Å
   O: 4 Co at 2.02 Å, 2 Li at 2.14 Å
   F: 5 to 6 Li at 1.95–2.02 Å, 0 to 1 Co at 2.19 Å

---

## Polymorphs of LiCo6O2F10

1) Cm, 213.6 Å³ per formula unit, energy above the lowest 52 meV/atom
   Li: 3 F at 1.68–1.85 Å, 1 O at 1.86 Å
   Co: 3 to 6 F at 1.93–2.22 Å, 0 to 2 O at 1.76–2.10 Å
   O: 3 Co at 1.76–2.10 Å, 0 to 1 Li at 1.86 Å
   F: 0 to 1 Li at 1.68–1.85 Å, 2 to 3 Co at 1.93–2.22 Å

2) P-1, 208.5 Å³ per formula unit, energy above the lowest 0 meV/atom
   Li: 4 F at 1.83–2.03 Å, 2 O at 2.09 Å
   Co: 0 to 2 O at 1.80–2.02 Å, 4 to 6 F at 2.02–2.16 Å
   O: 3 Co at 1.80–2.02 Å, 1 Li at 2.09 Å
   F: 0 to 1 Li at 1.83–2.03 Å, 3 Co at 2.02–2.16 Å

3) P1, 241.0 Å³ per formula unit, energy above the lowest 55 meV/atom
   Li: 4 F at 1.84–1.89 Å
   Co: 0 to 2 O at 1.76–1.96 Å, 3 to 6 F at 1.92–2.32 Å
   O: 3 Co at 1.76–1.96 Å
   F: 2 to 3 Co at 1.92–2.32 Å, 0 to 1 Li at 1.84–1.89 Å

4) P1, 212.2 Å³ per formula unit, energy above the lowest 75 meV/atom
   Li: 3 F at 1.73–1.85 Å, 1 O at 1.82 Å
   Co: 0 to 2 O at 1.79–2.03 Å, 4 to 6 F at 1.95–2.23 Å
   O: 0 to 1 Li at 1.82 Å, 3 Co at 1.79–2.03 Å
   F: 2 to 3 Co at 1.95–2.23 Å, 0 to 1 Li at 1.73–1.85 Å

---

## Crystal structures (±5 kJ/mol per atom)

### CoH12SiO6F6
Space group R-3 (No. 148), 78 atoms in the conventional cell
Cell: a = 9.312 Å, c = 9.529 Å
Co ×3 at 0.0000 0.0000 0.0000; neighbours 6 O at 2.08 Å
Si ×3 at 0.0000 0.0000 0.5000; neighbours 6 F at 1.69 Å
H ×18 at 0.8654 0.2352 0.4511; neighbours 1 O at 0.97 Å
H ×18 at 0.1881 0.0265 0.2228; neighbours 1 O at 0.97 Å
O ×18 at 0.6711 0.5187 0.4583; neighbours 2 H at 0.97 Å, 1 Co at 2.08 Å
F ×18 at 0.0927 0.9221 0.6022; neighbours 1 Si at 1.69 Å
Volume 238.5 Å³ per formula unit, formation energy -4381 kJ/mol

---

### CoSnH12O6F6
Space group R-3 (No. 148), 78 atoms in the conventional cell
Cell: a = 9.705 Å, c = 10.029 Å
Co ×3 at 0.3333 0.6667 0.1667; neighbours 6 O at 2.08 Å
Sn ×3 at 0.0000 0.0000 0.0000; neighbours 6 F at 1.96 Å
H ×18 at 0.1450 0.6419 0.9549; neighbours 1 O at 0.97 Å
H ×18 at 0.1196 0.7377 0.0684; neighbours 1 O at 0.97 Å
O ×18 at 0.5076 0.8467 0.0501; neighbours 2 H at 0.97 Å, 1 Co at 2.08 Å
F ×18 at 0.8173 0.9530 0.1133; neighbours 1 Sn at 1.96 Å
Volume 272.7 Å³ per formula unit, formation energy -3994 kJ/mol

---

### K3Co2F7
Space group I4/mmm (No. 139), 24 atoms in the conventional cell
Cell: a = 4.046 Å, c = 21.037 Å
K ×4 at 0.0000 0.0000 0.6847; neighbours 9 F at 2.59–2.87 Å
K ×2 at 0.5000 0.5000 0.0000; neighbours 12 F at 2.85 Å
Co ×4 at 0.5000 0.5000 0.5967; neighbours 6 F at 2.01–2.03 Å
F ×8 at 0.0000 0.5000 0.5952; neighbours 2 Co at 2.02 Å, 4 K at 2.76–2.85 Å
F ×4 at 0.0000 0.0000 0.8077; neighbours 1 Co at 2.01 Å, 5 K at 2.59–2.87 Å
F ×2 at 0.0000 0.0000 0.0000; neighbours 2 Co at 2.03 Å, 4 K at 2.86 Å
Volume 172.2 Å³ per formula unit, formation energy -3155 kJ/mol

---

## Crystal structures (±0.03 eV/atom)

### LiCoSO4F
Space group P-1 (No. 2), 16 atoms in the conventional cell
Cell: a = 5.124 Å, b = 5.411 Å, c = 7.170 Å, α = 106.59 °, β = 108.20 °, γ = 98.72 °
Li ×2 at 0.2786 0.6461 0.8005; neighbours 1 F at 1.81 Å, 3 O at 1.98–2.04 Å
Co ×1 at 0.0000 0.0000 0.5000; neighbours 2 F at 1.98 Å, 4 O at 2.06–2.15 Å
Co ×1 at 0.0000 0.0000 0.0000; neighbours 2 F at 1.99 Å, 4 O at 2.10 Å
S ×2 at 0.3235 0.6417 0.2529; neighbours 4 O at 1.46–1.48 Å
O ×2 at 0.5990 0.7652 0.4260; neighbours 1 S at 1.46 Å, 1 Co at 2.06 Å
O ×2 at 0.0901 0.6460 0.3324; neighbours 1 S at 1.48 Å, 1 Li at 2.02 Å, 1 Co at 2.15 Å
O ×2 at 0.3208 0.3617 0.1467; neighbours 1 S at 1.48 Å, 1 Li at 1.98 Å, 1 Co at 2.10 Å
O ×2 at 0.2840 0.7781 0.0988; neighbours 1 S at 1.48 Å, 1 Li at 2.04 Å, 1 Co at 2.11 Å
F ×2 at 0.1278 0.9172 0.7597; neighbours 1 Li at 1.81 Å, 2 Co at 1.98 Å
Volume 87.3 Å³ per formula unit, formation energy -1.968 eV/atom

### NaTi5N5Cl5
Space group P-1 (No. 2), 32 atoms in the conventional cell
Cell: a = 5.165 Å, b = 9.183 Å, c = 12.178 Å, α = 70.99 °, β = 87.48 °, γ = 86.83 °
Na ×2 at 0.0048 0.7246 0.7389; neighbours 6 Cl at 2.78–2.89 Å
Ti ×2 at 0.9422 0.1572 0.9239; neighbours 4 N at 1.98–2.02 Å, 2 Cl at 2.50 Å
Ti ×2 at 0.1422 0.7558 0.3252; neighbours 4 N at 1.98–2.03 Å, 2 Cl at 2.49 Å
Ti ×2 at 0.5411 0.9580 0.1241; neighbours 4 N at 1.98–2.02 Å, 2 Cl at 2.49 Å, 1 Ti at 2.90 Å
Ti ×2 at 0.3426 0.3541 0.7258; neighbours 4 N at 1.97–2.03 Å, 2 Cl at 2.48–2.53 Å, 1 Ti at 2.90 Å
Ti ×2 at 0.7417 0.5571 0.5219; neighbours 4 N at 1.97–2.03 Å, 2 Cl at 2.49–2.53 Å, 1 Ti at 2.90 Å
N ×2 at 0.1560 0.1616 0.7838; neighbours 4 Ti at 1.97–2.03 Å
N ×2 at 0.3546 0.7634 0.1839; neighbours 4 Ti at 1.98–2.01 Å
N ×2 at 0.7555 0.9626 0.9840; neighbours 4 Ti at 1.98–2.02 Å
N ×2 at 0.5559 0.3622 0.5841; neighbours 4 Ti at 1.99–2.00 Å
N ×2 at 0.9553 0.5602 0.3828; neighbours 4 Ti at 1.97–2.03 Å
Cl ×2 at 0.5200 0.6165 0.6931; neighbours 2 Ti at 2.53 Å, 2 Na at 2.88 Å
Cl ×2 at 0.9183 0.8139 0.4927; neighbours 2 Ti at 2.49 Å, 1 Na at 2.89 Å
Cl ×2 at 0.3222 0.0142 0.2937; neighbours 2 Ti at 2.50 Å, 1 Na at 2.78 Å
Cl ×2 at 0.7149 0.2174 0.0904; neighbours 2 Ti at 2.49 Å, 1 Na at 2.79 Å
Cl ×2 at 0.1206 0.4156 0.8915; neighbours 2 Ti at 2.48 Å, 1 Na at 2.89 Å
Volume 272.5 Å³ per formula unit, formation energy -1.684 eV/atom

### BaSrGdCrO6
Space group F-43m (No. 216), 40 atoms in the conventional cell
Cell: a = 8.180 Å
Ba ×4 at 0.2500 0.7500 0.7500; neighbours 12 O at 2.90 Å
Sr ×4 at 0.7500 0.7500 0.7500; neighbours 12 O at 2.90 Å
Gd ×4 at 0.0000 0.0000 0.0000; neighbours 6 O at 2.22 Å
Cr ×4 at 0.0000 0.0000 0.5000; neighbours 6 O at 1.87 Å
O ×24 at 0.7284 0.0000 0.0000; neighbours 1 Cr at 1.87 Å, 1 Gd at 2.22 Å, 2 Sr at 2.90 Å, 2 Ba at 2.90 Å
Volume 136.8 Å³ per formula unit, formation energy -2.864 eV/atom

### Ag4P2S7
Space group C2/c (No. 15), 52 atoms in the conventional cell
Cell: a = 10.722 Å, b = 6.524 Å, c = 16.130 Å, β = 107.07 °
Ag ×8 at 0.4637 0.2834 0.4479; neighbours 5 S at 2.53–3.23 Å
Ag ×8 at 0.2454 0.2042 0.1605; neighbours 4 S at 2.52–2.69 Å
P ×8 at 0.6100 0.3217 0.8567; neighbours 4 S at 2.01–2.13 Å
S ×8 at 0.5056 0.1312 0.6015; neighbours 1 P at 2.01 Å, 3 Ag at 2.58–2.87 Å
S ×8 at 0.7581 0.8200 0.3224; neighbours 1 P at 2.05 Å, 3 Ag at 2.52–2.68 Å
S ×4 at 0.5000 0.4997 0.2500; neighbours 2 P at 2.13 Å
S ×8 at 0.8230 0.0591 0.5608; neighbours 1 P at 2.03 Å, 3 Ag at 2.54–3.23 Å
Volume 269.6 Å³ per formula unit, formation energy -0.265 eV/atom

### Na2Sc4Nb4Si5S7O48
Space group P1 (No. 1), 210 atoms in the conventional cell
Cell: a = 8.718 Å, b = 15.057 Å, c = 22.498 Å, α = 89.91 °, β = 89.91 °, γ = 89.94 °
Na: neighbours 6 O at 2.29–3.05 Å
Sc: neighbours 6 O at 1.90–2.29 Å
Nb: neighbours 6 O at 1.80–2.23 Å
Si: neighbours 4 O at 1.56–1.73 Å
S: neighbours 4 O at 1.43–1.52 Å
O: neighbours 0 to 1 Si at 1.56–1.73 Å, 0 to 1 Sc at 1.90–2.29 Å, 0 to 1 Na at 2.29–3.05 Å, 0 to 1 Nb at 1.80–2.23 Å, 0 to 1 S at 1.43–1.52 Å
Volume 984.4 Å³ per formula unit, formation energy -2.513 eV/atom

### CsLiMg6O7
Space group P4mm (No. 99), 15 atoms in the conventional cell
Cell: a = 4.098 Å, c = 11.655 Å
Cs ×1 at 0.5000 0.5000 0.5427; neighbours 6 O at 2.82–4.04 Å
Li ×1 at 0.5000 0.5000 0.0334; neighbours 5 O at 1.89–2.05 Å
Mg ×1 at 0.0000 0.0000 0.0084; neighbours 5 O at 1.98–2.07 Å
Mg ×1 at 0.0000 0.0000 0.3910; neighbours 4 O at 2.06 Å
Mg ×2 at 0.5000 0.0000 0.2071; neighbours 4 O at 1.97–2.06 Å
Mg ×2 at 0.5000 0.0000 0.8472; neighbours 5 O at 2.05–2.14 Å
O ×1 at 0.5000 0.5000 0.1957; neighbours 1 Li at 1.89 Å, 4 Mg at 2.05 Å, 1 Cs at 4.04 Å
O ×1 at 0.5000 0.5000 0.8187; neighbours 4 Mg at 2.08 Å, 1 Cs at 3.22 Å
O ×1 at 0.0000 0.0000 0.8389; neighbours 5 Mg at 1.98–2.05 Å
O ×2 at 0.5000 0.0000 0.0304; neighbours 2 Li at 2.05 Å, 4 Mg at 2.06–2.14 Å
O ×2 at 0.5000 0.0000 0.3760; neighbours 3 Mg at 1.97–2.06 Å, 2 Cs at 2.82 Å
Volume 195.7 Å³ per formula unit, formation energy -2.294 eV/atom

### KNiPS4
Space group P4_2/mnm (No. 136), 28 atoms in the conventional cell
Cell: a = 8.234 Å, c = 10.619 Å
K ×4 at 0.0000 0.5000 0.2500; neighbours 8 S at 3.27–3.38 Å
Ni ×2 at 0.5000 0.5000 0.5000; neighbours 4 S at 2.21 Å
Ni ×2 at 0.0000 0.0000 0.5000; neighbours 4 S at 2.22 Å
P ×4 at 0.2496 0.7504 0.5000; neighbours 4 S at 2.03 Å
S ×8 at 0.2685 0.0037 0.0000; neighbours 1 P at 2.04 Å, 1 Ni at 2.21 Å, 2 K at 3.27 Å
S ×8 at 0.8632 0.1368 0.6461; neighbours 1 P at 2.03 Å, 1 Ni at 2.22 Å, 2 K at 3.38 Å
Volume 180.0 Å³ per formula unit, formation energy -0.743 eV/atom

### MgCo4Hg2O8
Space group P1 (No. 1), 15 atoms in the conventional cell
Cell: a = 5.075 Å, b = 6.099 Å, c = 6.219 Å, α = 63.31 °, β = 85.52 °, γ = 87.78 °
Mg ×1 at 0.8908 0.9720 0.3807; neighbours 6 O at 2.01–2.26 Å
Co ×1 at 0.2642 0.7116 0.9491; neighbours 4 O at 1.95–2.23 Å
Co ×1 at 0.3683 0.2212 0.3940; neighbours 6 O at 2.02–2.20 Å
Co ×1 at 0.3649 0.7098 0.3960; neighbours 6 O at 1.90–1.97 Å
Co ×1 at 0.8785 0.4937 0.3653; neighbours 6 O at 1.88–2.02 Å
Hg ×1 at 0.6182 0.0763 0.8831; neighbours 3 O at 1.98–2.74 Å
Hg ×1 at 0.8619 0.4855 0.8653; neighbours 5 O at 2.01–2.72 Å
O ×1 at 0.2065 0.8502 0.6070; neighbours 3 Co at 1.95–2.20 Å, 1 Mg at 2.10 Å, 1 Hg at 2.69 Å
O ×1 at 0.0564 0.3555 0.1707; neighbours 3 Co at 1.92–2.23 Å, 1 Hg at 2.02 Å, 1 Mg at 2.26 Å
O ×1 at 0.1763 0.4093 0.5556; neighbours 3 Co at 1.90–2.02 Å, 1 Hg at 2.60 Å
O ×1 at 0.7209 0.1712 0.5391; neighbours 2 Co at 1.94–2.02 Å, 1 Hg at 1.98 Å, 1 Mg at 2.01 Å
O ×1 at 0.6936 0.6329 0.5490; neighbours 2 Co at 1.88–1.92 Å, 1 Hg at 2.01 Å, 1 Mg at 2.10 Å
O ×1 at 0.5458 0.5863 0.1843; neighbours 4 Co at 1.95–2.20 Å, 2 Hg at 2.72–2.74 Å
O ×1 at 0.0692 0.7984 0.1914; neighbours 3 Co at 1.93–1.99 Å, 1 Mg at 2.05 Å
O ×1 at 0.5346 0.0262 0.2192; neighbours 2 Co at 1.94–2.06 Å, 1 Hg at 1.99 Å, 1 Mg at 2.08 Å
Volume 171.4 Å³ per formula unit, formation energy -1.180 eV/atom

---

## Lowest-energy products of mixtures of solids, 0 K

CoF3 + 3 Na ⟶ Co + 3 NaF   −225 ± 3 kcal/mol
MoO3 + Tl2O ⟶ Tl2MoO4   −29 ± 3 kcal/mol
Pr2O3 + K: no products of lower energy found
GeSe + 2 Na ⟶ Ge + Na2Se   −77 ± 4 kcal/mol
2 GaCl3 + 3 Zn ⟶ 2 Ga + 3 ZnCl2   −52 ± 5 kcal/mol
2 TiSe2 + Sn ⟶ SnSe + Ti2Se3   −7 ± 6 kcal/mol
3 NbCl5 + 4 Cd ⟶ 4 CdCl2 + Nb3Cl7   −137 ± 10 kcal/mol
CoO + Tm2O3: no products of lower energy found

---

## Polymorphs of Li6Co6O5F11 (±7 meV/atom)

a) P1, 290.5 Å³ per formula unit, energy above the lowest 9 meV/atom; a = 5.889 Å, b = 5.903 Å, c = 10.162 Å, α = 90.8 °, β = 106.1 °, γ = 119.5 °
   Li: 0 to 4 O at 1.87–2.14 Å, 0 to 6 F at 1.89–2.11 Å
   Co: 1 to 3 O at 1.74–1.96 Å, 3 to 5 F at 1.99–2.23 Å
   O: 1 to 2 Li at 1.87–2.14 Å, 2 to 3 Co at 1.74–1.96 Å
   F: 1 to 3 Li at 1.89–2.11 Å, 1 to 3 Co at 1.99–2.23 Å
b) P1, 284.0 Å³ per formula unit, energy above the lowest 0 meV/atom; a = 5.817 Å, b = 5.905 Å, c = 9.595 Å, α = 82.5 °, β = 81.6 °, γ = 60.8 °
   Li: 1 to 6 F at 1.83–2.29 Å, 0 to 3 O at 1.89–2.32 Å
   Co: 1 to 4 O at 1.86–2.05 Å, 2 to 5 F at 1.95–2.10 Å
   O: 3 Co at 1.86–2.05 Å, 1 to 2 Li at 1.89–2.32 Å
   F: 1 to 3 Li at 1.83–2.29 Å, 1 to 3 Co at 1.95–2.10 Å

---

## Lowest-energy products of mixtures of solids, 0 K

CoF2 + Zn -> Co + ZnF2
Formation energies (kJ/mol): CoF2 -673.1; Zn 0.0; Co 0.0; ZnF2 -772.5.
ΔE = 1×(0.0) + 1×(-772.5) − 1×(-673.1) − 1×(0.0) ≈ -99 ± 8 kJ/mol

Er2O3 + Sm: no products of lower energy found

BaS + OsS2: no products of lower energy found

---

## Polymorphs of Co3FeO8 (±8 kJ/mol)

a) R3m, 125.1 Å³ per formula unit, energy above the lowest 92.8 kJ/mol
   Fe: 4 O at 1.84–1.91 Å
   Co: 6 O at 1.80–1.94 Å
   O: 3 Co at 1.86 Å
   O: 2 Co at 1.80 Å
   O: 1 Fe at 1.84 Å, 2 Co at 1.89 Å
   O: 1 Fe at 1.91 Å, 3 Co at 1.94 Å
b) P6_3mc, 112.2 Å³ per formula unit, energy above the lowest 0.0 kJ/mol
   Fe: 6 O at 1.85–1.89 Å
   Co: 6 O at 1.85–1.87 Å
   O: 1 Fe at 1.85 Å, 2 Co at 1.86 Å
   O: 2 Co at 1.87 Å, 1 Fe at 1.89 Å
   O: 3 Co at 1.85 Å
   O: 3 Co at 1.86 Å
c) P4_332, 122.0 Å³ per formula unit, energy above the lowest 57.4 kJ/mol
   Fe: 6 O at 1.86 Å
   Co: 6 O at 1.86–1.89 Å
   O: 1 Fe at 1.86 Å, 2 Co at 1.88 Å
   O: 3 Co at 1.86 Å
d) R-3m, 118.7 Å³ per formula unit, energy above the lowest 29.5 kJ/mol
   Fe: 6 O at 1.86 Å
   Co: 6 O at 1.86–1.88 Å
   O: 1 Fe at 1.86 Å, 2 Co at 1.88 Å
   O: 3 Co at 1.86 Å